Relaxed crystal structures (computed, ±5 kJ/mol per atom)

MgMoW3Te4Se2S2
Space group R3m (No. 160), 39 atoms in the conventional cell
Cell: a = 3.359 Å, c = 120.305 Å
Mg ×3; neighbours 1 S at 2.70 Å, 1 Se at 2.90 Å
Te ×3; neighbours 3 W at 2.69 Å
Te ×3; neighbours 3 Mo at 2.69 Å
Te ×3; neighbours 3 Mo at 2.69 Å
Te ×3; neighbours 3 W at 2.69 Å
Mo ×3; neighbours 6 Te at 2.69 Å, 6 Mo at 3.36 Å
W ×3; neighbours 6 Se at 2.54 Å
W ×3; neighbours 6 S at 2.45 Å
W ×3; neighbours 6 Te at 2.69 Å, 6 W at 3.36 Å
Se ×3; neighbours 3 W at 2.54 Å, 1 Mg at 2.90 Å
Se ×3; neighbours 3 W at 2.54 Å
S ×3; neighbours 3 W at 2.45 Å, 1 Mg at 2.70 Å
S ×3; neighbours 3 W at 2.45 Å
Volume 391.8 Å³ per formula unit, formation energy -463 kJ/mol

Sc2Co
Space group I4/mcm (No. 140), 12 atoms in the conventional cell
Cell: a = 6.319 Å, c = 5.647 Å
Sc ×8; neighbours 4 Co at 2.72 Å, 11 Sc at 3.11–3.60 Å
Co ×4; neighbours 8 Sc at 2.72 Å, 2 Co at 2.82 Å
Volume 56.4 Å³ per formula unit, formation energy -70 kJ/mol